# Relaxed crystal structures (computed, from a machine-learned potential, ±0.03 eV per atom)

### NiO
Space group P6/mmm (No. 191), 2 atoms in the conventional cell
Cell: a = 2.926 Å, c = 3.370 Å
Ni ×1 at 0.0000 0.0000 0.0000; neighbours 2 O at 1.69 Å
O ×1 at 0.0000 0.0000 0.5000; neighbours 2 Ni at 1.69 Å
Volume 25.0 Å³ per formula unit, formation energy -0.63 eV per formula unit
Same arrangement of atoms: CoBr

---

### Sm3ErS4
Space group Pmmm (No. 47), 8 atoms in the conventional cell
Cell: a = 3.966 Å, b = 5.626 Å, c = 7.967 Å
Sm ×2 at 0.5000 0.5000 0.2502; neighbours 6 S at 2.81 Å
Sm ×1 at 0.0000 0.0000 0.5000; neighbours 6 S at 2.81–2.88 Å
Er ×1 at 0.0000 0.0000 0.0000; neighbours 6 S at 2.74–2.81 Å
S ×1 at 0.0000 0.5000 0.5000; neighbours 6 Sm at 2.81 Å
S ×2 at 0.5000 0.0000 0.7626; neighbours 2 Er at 2.74 Å, 4 Sm at 2.81–2.88 Å
S ×1 at 0.0000 0.5000 0.0000; neighbours 4 Sm at 2.81 Å, 2 Er at 2.81 Å
Volume 177.7 Å³ per formula unit, formation energy -18.94 eV per formula unit

---

### TlTiAsO5
Space group Pna2_1 (No. 33), 64 atoms in the conventional cell
Cell: a = 13.179 Å, b = 6.619 Å, c = 10.758 Å
Ti ×4 at 0.2561 0.7749 0.2607; neighbours 6 O at 1.76–2.10 Å
Ti ×4 at 0.1276 0.0090 0.0146; neighbours 6 O at 1.72–2.17 Å
Tl ×4 at 0.1027 0.7044 0.5867; neighbours 6 O at 2.61–3.07 Å
Tl ×4 at 0.1181 0.2880 0.3447; neighbours 6 O at 2.73–3.07 Å
As ×4 at 0.1817 0.5108 0.0250; neighbours 4 O at 1.67–1.69 Å
As ×4 at 0.0038 0.8299 0.2728; neighbours 4 O at 1.67–1.69 Å
O ×4 at 0.2647 0.5495 0.1426; neighbours 1 As at 1.69 Å, 1 Ti at 1.96 Å, 1 Tl at 2.94 Å
O ×4 at 0.2221 0.9586 0.1505; neighbours 2 Ti at 1.76–1.95 Å, 1 Tl at 2.91 Å
O ×4 at 0.0142 0.0012 0.1601; neighbours 1 As at 1.67 Å, 1 Ti at 2.17 Å, 2 Tl at 2.61–3.07 Å
O ×4 at 0.3879 0.8076 0.5630; neighbours 1 As at 1.68 Å, 1 Ti at 2.05 Å, 2 Tl at 2.84–3.03 Å
O ×4 at 0.4944 0.5461 0.4098; neighbours 1 As at 1.69 Å, 1 Ti at 1.98 Å, 2 Tl at 2.84–2.90 Å
O ×4 at 0.4040 0.8252 0.2515; neighbours 1 As at 1.68 Å, 1 Ti at 1.98 Å, 1 Tl at 3.07 Å
O ×4 at 0.1067 0.7101 0.9976; neighbours 1 As at 1.67 Å, 1 Ti at 2.01 Å
O ×4 at 0.2441 0.9675 0.4005; neighbours 1 As at 1.68 Å, 1 Ti at 1.98 Å, 1 Tl at 2.76 Å
O ×4 at 0.2854 0.5590 0.3988; neighbours 2 Ti at 1.72–2.10 Å, 1 Tl at 2.90 Å
O ×4 at 0.1097 0.6889 0.2868; neighbours 1 As at 1.69 Å, 1 Ti at 2.03 Å, 1 Tl at 2.73 Å
Volume 117.3 Å³ per formula unit, formation energy -16.76 eV per formula unit

---

### Na2PdO6
Space group P-1 (No. 2), 9 atoms in the conventional cell
Cell: a = 3.823 Å, b = 4.916 Å, c = 5.885 Å, α = 112.65 °, β = 103.00 °, γ = 91.13 °
Na ×2 at 0.7735 0.3406 0.6689; neighbours 8 O at 2.23–2.70 Å
Pd ×1 at 0.5000 0.0000 0.0000; neighbours 6 O at 1.99–2.05 Å
O ×2 at 0.9377 0.2300 0.2725; neighbours 1 O at 1.41 Å, 1 Pd at 1.99 Å, 2 Na at 2.23–2.41 Å
O ×2 at 0.7418 0.9066 0.7112; neighbours 1 O at 1.41 Å, 1 Pd at 2.02 Å, 3 Na at 2.25–2.70 Å
O ×2 at 0.6379 0.6294 0.0638; neighbours 1 O at 1.47 Å, 1 Pd at 2.05 Å, 3 Na at 2.39–2.43 Å
Volume 98.8 Å³ per formula unit, formation energy -6.76 eV per formula unit